## Relaxed crystal structures (computed, machine-learned potential, ±0.03 eV/atom)

CoOF
Space group Pmn2_1 (No. 31), 18 atoms in the conventional cell
Cell: a = 2.897 Å, b = 4.544 Å, c = 13.422 Å
Co ×2 at 0.0000 0.7259 0.9984; neighbours 4 O at 1.85–1.87 Å, 2 F at 2.09–2.14 Å
Co ×2 at 0.0000 0.8466 0.3324; neighbours 3 O at 1.80–1.85 Å, 3 F at 1.94–1.95 Å
Co ×2 at 0.0000 0.7090 0.6685; neighbours 2 O at 1.83 Å, 4 F at 1.98–2.01 Å
O ×2 at 0.5000 0.0198 0.2694; neighbours 3 Co at 1.83–1.85 Å
O ×2 at 0.5000 0.8853 0.9311; neighbours 3 Co at 1.80–1.85 Å
O ×2 at 0.0000 0.4437 0.5657; neighbours 3 Co at 1.83–1.87 Å
F ×2 at 0.5000 0.9282 0.6014; neighbours 3 Co at 1.98–2.09 Å
F ×2 at 0.0000 0.5234 0.2362; neighbours 3 Co at 1.95–2.01 Å
F ×2 at 0.0000 0.3624 0.8968; neighbours 3 Co at 1.94–2.14 Å
Volume 29.5 Å³ per formula unit, formation energy -1.543 eV/atom

---

Co3OF5
Space group P1 (No. 1), 18 atoms in the conventional cell
Cell: a = 3.100 Å, b = 6.589 Å, c = 10.343 Å, α = 71.51 °, β = 89.86 °, γ = 89.50 °
Co ×1 at 0.9996 0.9923 0.0076; neighbours 1 O at 2.00 Å, 5 F at 2.03–2.06 Å
Co ×1 at 0.4708 0.5332 0.9952; neighbours 2 O at 1.78–1.99 Å, 4 F at 2.00–2.14 Å
Co ×1 at 0.0043 0.6704 0.6535; neighbours 2 O at 1.98 Å, 4 F at 2.01–2.07 Å
Co ×1 at 0.5031 0.8235 0.3495; neighbours 1 O at 1.74 Å, 5 F at 2.01–2.03 Å
Co ×1 at 0.5033 0.1629 0.6703; neighbours 6 F at 2.00–2.03 Å
Co ×1 at 0.0042 0.3324 0.3304; neighbours 6 F at 2.00–2.03 Å
O ×1 at 0.0083 0.6927 0.9991; neighbours 3 Co at 1.78–2.00 Å
O ×1 at 0.5038 0.7342 0.5270; neighbours 3 Co at 1.74–1.99 Å
F ×1 at 0.9760 0.3069 0.0006; neighbours 3 Co at 2.05–2.14 Å
F ×1 at 0.0053 0.9663 0.6703; neighbours 3 Co at 2.01 Å
F ×1 at 0.5053 0.5975 0.7932; neighbours 3 Co at 2.00–2.07 Å
F ×1 at 0.4992 0.0686 0.8740; neighbours 3 Co at 2.00–2.03 Å
F ×1 at 0.0014 0.3603 0.6660; neighbours 3 Co at 2.01 Å
F ×1 at 0.0056 0.6391 0.3264; neighbours 3 Co at 2.01–2.03 Å
F ×1 at 0.5002 0.9302 0.1450; neighbours 3 Co at 2.01–2.06 Å
F ×1 at 0.5041 0.2654 0.4637; neighbours 3 Co at 2.03 Å
F ×1 at 0.5046 0.3951 0.1994; neighbours 3 Co at 2.01 Å
F ×1 at 0.0008 0.0290 0.3289; neighbours 3 Co at 2.00–2.03 Å
Volume 100.2 Å³ per formula unit, formation energy -2.047 eV/atom

---

Co3OF5
Space group Pmn2_1 (No. 31), 18 atoms in the conventional cell
Cell: a = 3.122 Å, b = 4.620 Å, c = 13.884 Å
Co ×2 at 0.0000 0.2741 0.0076; neighbours 1 O at 1.73 Å, 5 F at 2.01–2.04 Å
Co ×2 at 0.0000 0.2258 0.3342; neighbours 6 F at 1.99–2.05 Å
Co ×2 at 0.0000 0.2828 0.6611; neighbours 2 O at 1.98 Å, 4 F at 2.02–2.07 Å
O ×2 at 0.5000 0.4665 0.5979; neighbours 3 Co at 1.73–1.98 Å
F ×2 at 0.5000 0.4262 0.2701; neighbours 3 Co at 2.02 Å
F ×2 at 0.5000 0.4470 0.9321; neighbours 3 Co at 2.03 Å
F ×2 at 0.0000 0.9575 0.5605; neighbours 3 Co at 2.03–2.05 Å
F ×2 at 0.0000 0.9261 0.2307; neighbours 3 Co at 1.99–2.07 Å
F ×2 at 0.0000 0.9719 0.9035; neighbours 3 Co at 2.01–2.05 Å
Volume 100.1 Å³ per formula unit, formation energy -2.051 eV/atom